# Crystal structures (calculated, ±3 kJ/mol per atom)

NaHf2VF11
Space group C2/m (No. 12), 30 atoms in the conventional cell
Cell: a = 9.103 Å, b = 6.738 Å, c = 7.727 Å, β = 115.98 °
Na ×2 at 0.0000 0.0000 0.0000
Hf ×4 at 0.5032 0.0000 0.2337
V ×2 at 0.5000 0.5000 0.5000
F ×8 at 0.5128 0.7082 0.3077
F ×2 at 0.5000 0.0000 0.5000
F ×4 at 0.5000 0.1693 0.0000
F ×4 at 0.2522 0.0000 0.6493
F ×4 at 0.2655 0.0000 0.1086
Volume 213.0 Å³ per formula unit, formation energy -5364 kJ/mol

NdHfF7
Space group P2_1 (No. 4), 18 atoms in the conventional cell
Cell: a = 6.183 Å, b = 5.812 Å, c = 8.351 Å, β = 102.40 °
Nd ×2 at 0.3423 0.8005 0.3123
Hf ×2 at 0.1890 0.7910 0.7761
F ×2 at 0.5560 0.6167 0.5267
F ×2 at 0.0524 0.0611 0.2296
F ×2 at 0.0448 0.5346 0.2417
F ×2 at 0.5626 0.5145 0.2118
F ×2 at 0.2382 0.7999 0.0195
F ×2 at 0.1411 0.7850 0.5318
F ×2 at 0.6073 0.0203 0.2095
Volume 146.5 Å³ per formula unit, formation energy -3617 kJ/mol

NdHf2F11
Space group Ibam (No. 72), 56 atoms in the conventional cell
Cell: a = 7.711 Å, b = 9.972 Å, c = 10.873 Å
Nd ×4 at 0.5000 0.0000 0.7500
Hf ×8 at 0.1335 0.1808 0.5000
F ×16 at 0.2646 0.0760 0.6296
F ×4 at 0.0000 0.0000 0.5000
F ×8 at 0.3696 0.2810 0.5000
F ×16 at 0.1014 0.3149 0.6371
Volume 209.0 Å³ per formula unit, formation energy -5569 kJ/mol

NiHf3F6
Space group P1 (No. 1), 10 atoms in the conventional cell
Cell: a = 4.038 Å, b = 5.843 Å, c = 6.321 Å, α = 65.72 °, β = 84.61 °, γ = 72.35 °
Hf ×1 at 0.2086 0.2322 0.5875
Hf ×1 at 0.9382 0.6552 0.8664
Hf ×1 at 0.2508 0.9744 0.1723
Ni ×1 at 0.7174 0.0787 0.8887
F ×1 at 0.3543 0.5800 0.3399
F ×1 at 0.4649 0.5662 0.9370
F ×1 at 0.5579 0.0933 0.3626
F ×1 at 0.8517 0.5798 0.5844
F ×1 at 0.1578 0.8877 0.5608
F ×1 at 0.9985 0.3525 0.2003
Volume 129.5 Å³ per formula unit, formation energy -2599 kJ/mol

NiHf3O6F6
Space group P1 (No. 1), 16 atoms in the conventional cell
Cell: a = 5.772 Å, b = 6.620 Å, c = 6.822 Å, α = 112.55 °, β = 105.53 °, γ = 103.15 °
Hf ×1 at 0.4255 0.4655 0.5306
Hf ×1 at 0.0645 0.4661 0.9992
Hf ×1 at 0.4550 0.0336 0.9939
Ni ×1 at 0.9610 0.9851 0.9930
O ×1 at 0.1769 0.8076 0.0216
O ×1 at 0.7706 0.1577 0.9317
O ×1 at 0.7224 0.8474 0.0738
O ×1 at 0.1956 0.1726 0.9294
O ×1 at 0.8065 0.7669 0.6863
O ×1 at 0.1191 0.2032 0.2995
F ×1 at 0.7162 0.4158 0.7481
F ×1 at 0.4065 0.5884 0.2855
F ×1 at 0.9531 0.5977 0.2411
F ×1 at 0.2756 0.4490 0.7708
F ×1 at 0.3420 0.7665 0.6632
F ×1 at 0.6093 0.2769 0.3322
Volume 215.4 Å³ per formula unit, formation energy -4280 kJ/mol

NiHf3O6F6
Space group P1 (No. 1), 16 atoms in the conventional cell
Cell: a = 5.622 Å, b = 6.627 Å, c = 7.213 Å, α = 63.61 °, β = 76.72 °, γ = 68.11 °
Hf ×1 at 0.4998 0.1136 0.4085
Hf ×1 at 0.4261 0.6052 0.9581
Hf ×1 at 0.6037 0.5350 0.4954
Ni ×1 at 0.8380 0.0383 0.9835
O ×1 at 0.0823 0.8025 0.9289
O ×1 at 0.5985 0.2367 0.1047
O ×1 at 0.8511 0.3132 0.7180
O ×1 at 0.3024 0.4090 0.4818
O ×1 at 0.7575 0.5447 0.7350
O ×1 at 0.2195 0.4312 0.2911
F ×1 at 0.7780 0.8055 0.3516
F ×1 at 0.5162 0.9209 0.7355
F ×1 at 0.3461 0.4852 0.7582
F ×1 at 0.5746 0.6585 0.1673
F ×1 at 0.3199 0.8792 0.4462
F ×1 at 0.7862 0.2214 0.4362
Volume 222.7 Å³ per formula unit, formation energy -4340 kJ/mol

HfO3F4
Space group P2_1/c (No. 14), 32 atoms in the conventional cell
Cell: a = 6.584 Å, b = 10.059 Å, c = 8.570 Å, β = 119.56 °
Hf ×4 at 0.2580 0.5510 0.0125
O ×4 at 0.1895 0.6188 0.4916
O ×4 at 0.9826 0.8512 0.8874
O ×4 at 0.3325 0.7859 0.0760
F ×4 at 0.9660 0.6075 0.0365
F ×4 at 0.5722 0.6095 0.0199
F ×4 at 0.1048 0.6229 0.7733
F ×4 at 0.4284 0.5600 0.2695
Volume 123.4 Å³ per formula unit, formation energy -1723 kJ/mol

HfO3F4
Space group C2/c (No. 15), 32 atoms in the conventional cell
Cell: a = 10.949 Å, b = 10.069 Å, c = 6.623 Å, β = 125.52 °
Hf ×4 at 0.0000 0.0485 0.7500
O ×8 at 0.7813 0.6969 0.5264
O ×4 at 0.0000 0.2898 0.7500
F ×8 at 0.0021 0.1118 0.0575
F ×8 at 0.2925 0.5973 0.5530
Volume 148.6 Å³ per formula unit, formation energy -1606 kJ/mol

### RbHfF5
Space group Cmce (No. 64), 56 atoms in the conventional cell
Cell: a = 13.258 Å, b = 7.875 Å, c = 7.874 Å
Rb ×8 at 0.7954 0.5000 0.5000; neighbours 11 F at 2.75–3.21 Å
Hf ×8 at 0.5000 0.3374 0.3382; neighbours 8 F at 2.00–2.19 Å
F ×8 at 0.0878 0.5000 0.0000; neighbours 2 Hf at 2.15 Å, 1 Rb at 2.75 Å
F ×8 at 0.5000 0.7091 0.9350; neighbours 2 Hf at 2.05–2.18 Å, 2 Rb at 3.21 Å
F ×16 at 0.3551 0.2857 0.2898; neighbours 1 Hf at 2.00 Å, 3 Rb at 2.90–3.09 Å
F ×8 at 0.5000 0.5636 0.2089; neighbours 2 Hf at 2.05–2.19 Å, 2 Rb at 3.21 Å
Volume 102.8 Å³ per formula unit, formation energy −2583 kJ/mol

### Rb2HfF6
Space group P-3m1 (No. 164), 9 atoms in the conventional cell
Cell: a = 6.066 Å, c = 4.742 Å
Rb ×2 at 0.3333 0.6667 0.6953; neighbours 12 F at 2.87–3.13 Å
Hf ×1 at 0.0000 0.0000 0.0000; neighbours 6 F at 2.00 Å
F ×6 at 0.8409 0.1591 0.7695; neighbours 1 Hf at 2.00 Å, 4 Rb at 2.87–3.13 Å
Volume 151.1 Å³ per formula unit, formation energy −3190 kJ/mol

### TbHfF7
Space group P2_1 (No. 4), 18 atoms in the conventional cell
Cell: a = 6.059 Å, b = 5.744 Å, c = 8.214 Å, β = 102.79 °
Tb ×2 at 0.8450 0.8014 0.3126; neighbours 8 F at 2.19–2.37 Å
Hf ×2 at 0.6867 0.7927 0.7751; neighbours 6 F at 1.99–2.01 Å
F ×2 at 0.0479 0.6063 0.5223; neighbours 2 Tb at 2.19–2.22 Å
F ×2 at 0.5567 0.0557 0.2328; neighbours 1 Hf at 2.00 Å, 1 Tb at 2.26 Å
F ×2 at 0.5591 0.5321 0.2441; neighbours 1 Hf at 2.01 Å, 1 Tb at 2.30 Å
F ×2 at 0.0645 0.5252 0.2095; neighbours 1 Hf at 2.00 Å, 1 Tb at 2.35 Å
F ×2 at 0.7352 0.7998 0.0228; neighbours 1 Hf at 1.99 Å, 1 Tb at 2.33 Å
F ×2 at 0.6394 0.7888 0.5270; neighbours 1 Hf at 1.99 Å, 1 Tb at 2.37 Å
F ×2 at 0.1016 0.0216 0.2089; neighbours 1 Hf at 2.00 Å, 1 Tb at 2.31 Å
Volume 139.4 Å³ per formula unit, formation energy −3625 kJ/mol

### HfTiF6
Space group Fm-3m (No. 225), 32 atoms in the conventional cell
Cell: a = 8.224 Å
Hf ×4 at 0.0000 0.0000 0.5000; neighbours 6 F at 1.99 Å
Ti ×4 at 0.5000 0.0000 0.5000; neighbours 6 F at 2.12 Å
F ×24 at 0.7575 0.0000 0.5000; neighbours 1 Hf at 1.99 Å, 1 Ti at 2.12 Å
Volume 139.0 Å³ per formula unit, formation energy −2832 kJ/mol

### TlHfF5
Space group P2_1/c (No. 14), 28 atoms in the conventional cell
Cell: a = 7.465 Å, b = 7.858 Å, c = 7.854 Å, β = 116.81 °
Hf ×4 at 0.9921 0.8372 0.1611; neighbours 8 F at 2.00–2.17 Å
Tl ×4 at 0.4302 0.5269 0.2043; neighbours 5 F at 2.68–2.99 Å
F ×4 at 0.2815 0.7887 0.3390; neighbours 1 Hf at 2.01 Å, 3 Tl at 2.76–2.99 Å
F ×4 at 0.9937 0.5652 0.2072; neighbours 2 Hf at 2.05–2.17 Å
F ×4 at 0.9872 0.7902 0.4316; neighbours 2 Hf at 2.05–2.17 Å
F ×4 at 0.8254 0.4942 0.4281; neighbours 2 Hf at 2.14–2.17 Å, 1 Tl at 2.68 Å
F ×4 at 0.7017 0.7929 0.0869; neighbours 1 Hf at 2.00 Å, 1 Tl at 2.91 Å
Volume 102.8 Å³ per formula unit, formation energy −2314 kJ/mol

### TmHfF7
Space group P2_1 (No. 4), 18 atoms in the conventional cell
Cell: a = 5.952 Å, b = 5.713 Å, c = 8.122 Å, β = 103.02 °
Tm ×2 at 0.8467 0.8007 0.8122; neighbours 8 F at 2.15–2.34 Å
Hf ×2 at 0.6847 0.7941 0.2741; neighbours 6 F at 1.99–2.01 Å
F ×2 at 0.0339 0.5895 0.0158; neighbours 2 Tm at 2.15–2.17 Å
F ×2 at 0.5650 0.0570 0.7359; neighbours 1 Hf at 2.00 Å, 1 Tm at 2.21 Å
F ×2 at 0.5671 0.5332 0.7450; neighbours 1 Hf at 2.01 Å, 1 Tm at 2.23 Å
F ×2 at 0.0670 0.5339 0.7073; neighbours 1 Hf at 2.00 Å, 1 Tm at 2.30 Å
F ×2 at 0.7323 0.7995 0.5247; neighbours 1 Hf at 1.99 Å, 1 Tm at 2.28 Å
F ×2 at 0.6363 0.7928 0.0233; neighbours 1 Hf at 1.99 Å, 1 Tm at 2.34 Å
F ×2 at 0.0981 0.0228 0.7086; neighbours 1 Hf at 2.00 Å, 1 Tm at 2.26 Å
Volume 134.5 Å³ per formula unit, formation energy −3637 kJ/mol